BaUSe2O8 polymorphs (computed, ±7 meV/atom)

1) Pc, 213.1 Å³ per formula unit, relative energy 0 meV/atom; a = 7.856 Å, b = 9.196 Å, c = 12.848 Å, β = 113.3 °
   Ba: 9 O at 2.62–3.00 Å
   U: 6 to 7 O at 1.86–2.79 Å
   Se: 2 to 3 O at 1.65–1.86 Å
   O: 0 to 2 Se at 1.65–1.86 Å, 1 to 2 Ba at 2.62–3.00 Å, 0 to 1 O at 1.34 Å, 0 to 1 U at 1.86–2.79 Å

2) Pc, 204.6 Å³ per formula unit, relative energy 27 meV/atom; a = 7.836 Å, b = 9.004 Å, c = 12.561 Å, β = 112.6 °
   Ba: 9 O at 2.62–3.17 Å
   U: 7 O at 1.86–2.60 Å
   Se: 2 to 3 O at 1.67–1.81 Å
   O: 0 to 1 Se at 1.67–1.81 Å, 0 to 1 U at 1.86–2.60 Å, 1 to 2 Ba at 2.62–3.17 Å, 0 to 1 O at 1.34 Å